## Relaxed crystal structures (calculated, machine-learned potential, ±0.05 eV/atom)

PrNiGe
Space group Pnma (No. 62), 12 atoms in the conventional cell
Cell: a = 7.223 Å, b = 4.352 Å, c = 7.186 Å
Pr ×4; neighbours 6 Ni at 2.95–3.34 Å, 6 Ge at 3.03–3.14 Å, 8 Pr at 3.62–4.82 Å
Ni ×4; neighbours 4 Ge at 2.50–2.72 Å, 6 Pr at 2.95–3.34 Å
Ge ×4; neighbours 4 Ni at 2.50–2.72 Å, 6 Pr at 3.03–3.14 Å
Volume 56.5 Å³ per formula unit, formation energy −0.807 eV/atom

HfSCl6O
Space group P2_1/c (No. 14), 36 atoms in the conventional cell
Cell: a = 6.589 Å, b = 21.443 Å, c = 7.106 Å, β = 114.88 °
Hf ×4; neighbours 1 O at 2.23 Å, 5 Cl at 2.33–2.57 Å
S ×4; neighbours 1 O at 1.47 Å, 2 Cl at 2.03 Å
Cl ×4; neighbours 1 Hf at 2.36 Å
Cl ×4; neighbours 1 Hf at 2.33 Å
Cl ×4; neighbours 1 Hf at 2.34 Å
Cl ×4; neighbours 1 S at 2.03 Å
Cl ×4; neighbours 2 Hf at 2.56 Å
Cl ×4; neighbours 1 S at 2.03 Å
O ×4; neighbours 1 S at 1.47 Å, 1 Hf at 2.23 Å
Volume 227.7 Å³ per formula unit, formation energy −1.469 eV/atom

DyAsSe
Space group Pnma (No. 62), 12 atoms in the conventional cell
Cell: a = 17.187 Å, b = 3.879 Å, c = 3.918 Å
Dy ×4; neighbours 5 Se at 2.87–2.98 Å, 4 As at 3.03–3.12 Å
As ×4; neighbours 2 As at 2.56 Å, 4 Dy at 3.03–3.12 Å
Se ×4; neighbours 5 Dy at 2.87–2.98 Å
Volume 65.3 Å³ per formula unit, formation energy −1.678 eV/atom

---

## Relaxed crystal structures (±5 kJ/mol per atom)

### Hf5Si3N
Space group P6_3/mcm (No. 193), 18 atoms in the conventional cell
Cell: a = 7.771 Å, c = 5.534 Å
Hf ×6 at 0.0000 0.7648 0.7500
Hf ×4 at 0.6667 0.3333 0.5000
Si ×6 at 0.0000 0.4053 0.7500
N ×2 at 0.0000 0.0000 0.5000
Volume 144.7 Å³ per formula unit, formation energy -961 kJ/mol

---

### Na6Ta4Si9Ge4S3O48
Space group P1 (No. 1), 222 atoms in the conventional cell
Cell: a = 8.649 Å, b = 14.856 Å, c = 21.901 Å, α = 88.92 °, β = 89.53 °, γ = 89.99 °
Na: neighbours 5 to 8 O at 2.19–3.05 Å
Ta: neighbours 6 O at 1.84–2.23 Å
Si: neighbours 4 O at 1.58–1.67 Å
Ge: neighbours 4 to 6 O at 1.70–2.19 Å
S: neighbours 4 O at 1.43–1.51 Å
O: neighbours 0 to 1 Si at 1.58–1.67 Å, 0 to 1 Ta at 1.84–2.23 Å, 0 to 1 S at 1.43–1.51 Å, 0 to 2 Na at 2.19–3.05 Å, 0 to 1 Ge at 1.70–2.19 Å
Volume 937.9 Å³ per formula unit, formation energy -18241 kJ/mol

---

### Er2PdAu
Space group Fm-3m (No. 225), 16 atoms in the conventional cell
Cell: a = 6.955 Å
Er ×8 at 0.7500 0.2500 0.2500
Pd ×4 at 0.0000 0.0000 0.0000
Au ×4 at 0.5000 0.5000 0.5000
Volume 84.1 Å³ per formula unit, formation energy -344 kJ/mol